# Crystal structures (calculated, ±3 kJ/mol per atom)

LiPr2Br2O4
Space group Pm (No. 6), 9 atoms in the conventional cell
Cell: a = 5.974 Å, b = 4.128 Å, c = 6.937 Å, β = 112.64 °
Li ×1 at 0.5674 0.5000 0.8946
Pr ×1 at 0.2041 0.5000 0.3860
Pr ×1 at 0.7774 0.0000 0.6221
Br ×1 at 0.1847 0.5000 0.9422
Br ×1 at 0.7727 0.0000 0.0822
O ×1 at 0.9288 0.5000 0.4720
O ×1 at 0.3046 0.0000 0.5433
O ×1 at 0.5948 0.5000 0.6356
O ×1 at 0.3756 0.0000 0.3571
Volume 157.9 Å³ per formula unit, formation energy -2044 kJ/mol

LiPr2Br2O4
Space group Pm (No. 6), 9 atoms in the conventional cell
Cell: a = 6.036 Å, b = 4.170 Å, c = 6.870 Å, β = 112.81 °
Li ×1 at 0.6099 0.5000 0.1634
Pr ×1 at 0.1835 0.5000 0.3821
Pr ×1 at 0.7702 0.0000 0.6279
Br ×1 at 0.1911 0.5000 0.9253
Br ×1 at 0.7787 0.0000 0.0720
O ×1 at 0.8373 0.5000 0.4446
O ×1 at 0.3056 0.0000 0.5492
O ×1 at 0.6053 0.5000 0.6283
O ×1 at 0.3665 0.0000 0.3553
Volume 159.4 Å³ per formula unit, formation energy -1993 kJ/mol